Crystal structures (calculated, ±3 kJ/mol per atom)

Zn2VO4
Space group Imma (No. 74), 28 atoms in the conventional cell
Cell: a = 5.940 Å, b = 5.942 Å, c = 8.355 Å
V ×4 at 0.5000 0.5000 0.0000; neighbours 6 O at 1.85–1.99 Å
Zn ×4 at 0.0000 0.7500 0.8683; neighbours 4 O at 1.97 Å
Zn ×4 at 0.7500 0.7500 0.2500; neighbours 6 O at 2.07–2.11 Å
O ×8 at 0.5000 0.4899 0.7782; neighbours 1 V at 1.85 Å, 3 Zn at 1.97–2.07 Å
O ×8 at 0.7767 0.7500 0.5020; neighbours 2 Zn at 1.97–2.11 Å, 2 V at 1.99 Å
Volume 73.7 Å³ per formula unit, formation energy -1415 kJ/mol

Zn2V2O5
Space group Pbam (No. 55), 18 atoms in the conventional cell
Cell: a = 7.586 Å, b = 10.061 Å, c = 3.258 Å
V ×4 at 0.8057 0.1012 0.5000; neighbours 4 O at 1.79–1.98 Å
Zn ×4 at 0.9134 0.3707 0.0000; neighbours 4 O at 1.90–2.04 Å
O ×2 at 0.0000 0.0000 0.5000; neighbours 2 V at 1.79 Å
O ×4 at 0.6441 0.7834 0.5000; neighbours 1 V at 1.87 Å, 2 Zn at 1.90 Å
O ×4 at 0.8331 0.5638 0.0000; neighbours 2 V at 1.98 Å, 2 Zn at 2.03 Å
Volume 124.3 Å³ per formula unit, formation energy -1723 kJ/mol

ZnV2O4
Space group Pnma (No. 62), 28 atoms in the conventional cell
Cell: a = 9.149 Å, b = 2.873 Å, c = 10.286 Å
V ×4 at 0.4406 0.2500 0.3795; neighbours 6 O at 1.93–2.07 Å, 2 V at 2.87 Å
V ×4 at 0.4059 0.2500 0.9008; neighbours 6 O at 1.94–2.06 Å, 2 V at 2.87 Å
Zn ×4 at 0.2474 0.2500 0.1519; neighbours 7 O at 2.19–2.31 Å
O ×4 at 0.1995 0.2500 0.8207; neighbours 3 V at 2.02–2.06 Å, 2 Zn at 2.31 Å
O ×4 at 0.1207 0.2500 0.5403; neighbours 3 V at 2.04 Å, 2 Zn at 2.20 Å
O ×4 at 0.0509 0.2500 0.2807; neighbours 3 V at 1.93 Å, 1 Zn at 2.23 Å
O ×4 at 0.4076 0.2500 0.5681; neighbours 3 V at 1.96–2.07 Å, 2 Zn at 2.19 Å
Volume 67.6 Å³ per formula unit, formation energy -1521 kJ/mol